# MgCoCu2SnS4 polymorphs (calculated, from a machine-learned potential, ±1.4 kcal/mol)

a) P1, 175.8 Å³ per formula unit, relative energy 0.0 kcal/mol; a = 5.954 Å, b = 6.147 Å, c = 6.231 Å, α = 110.9 °, β = 116.9 °, γ = 98.8 °
   Mg: 4 S at 2.44–2.56 Å
   Co: 4 S at 2.29–2.34 Å
   Cu: 3 S at 2.29–2.44 Å
   Sn: 5 S at 2.60–3.35 Å
   S: 1 to 2 Cu at 2.29–2.44 Å, 1 Co at 2.29–2.34 Å, 1 Mg at 2.44–2.56 Å, 1 to 2 Sn at 2.60–3.35 Å

b) P1, 185.5 Å³ per formula unit, relative energy 0.7 kcal/mol; a = 5.858 Å, b = 5.966 Å, c = 6.566 Å, α = 63.1 °, β = 65.1 °, γ = 78.0 °
   Mg: 4 S at 2.34–2.49 Å
   Co: 4 S at 2.29–2.38 Å
   Cu: 3 to 4 S at 2.24–2.46 Å
   Sn: 4 S at 2.60–3.12 Å
   S: 1 to 2 Cu at 2.24–2.46 Å, 1 Co at 2.29–2.38 Å, 1 Mg at 2.34–2.49 Å, 1 Sn at 2.60–3.12 Å